Crystal structures (computed, ±1.2 kcal/mol per atom)

### Lu4IrCd
Space group F-43m (No. 216), 96 atoms in the conventional cell
Cell: a = 13.258 Å
Lu ×16 at 0.4000 0.6000 0.6000; neighbours 3 Ir at 2.76 Å, 3 Cd at 3.32 Å, 9 Lu at 3.37–3.75 Å
Lu ×24 at 0.2500 0.7500 0.4402; neighbours 2 Ir at 2.74 Å, 2 Cd at 3.39 Å, 10 Lu at 3.50–3.57 Å
Lu ×24 at 0.0000 0.0000 0.8111; neighbours 2 Cd at 3.19 Å, 10 Lu at 3.37–3.54 Å, 2 Ir at 3.37 Å
Cd ×16 at 0.1695 0.8305 0.8305; neighbours 3 Cd at 3.02 Å, 9 Lu at 3.19–3.39 Å
Ir ×16 at 0.6082 0.3918 0.3918; neighbours 9 Lu at 2.74–3.37 Å
Volume 145.6 Å³ per formula unit, formation energy -70 kcal/mol
Same arrangement of atoms: MgDy4Co, Tb4RhIn, MgNd4Ni, Lu4RhIn

---

### MgSm2Bi2O8
Space group P1 (No. 1), 13 atoms in the conventional cell
Cell: a = 5.521 Å, b = 5.926 Å, c = 6.464 Å, α = 75.06 °, β = 69.75 °, γ = 74.37 °
Sm ×1 at 0.0756 0.8662 0.7410; neighbours 8 O at 2.22–3.08 Å
Sm ×1 at 0.7469 0.9999 0.2986; neighbours 7 O at 2.30–2.58 Å
Mg ×1 at 0.2134 0.2415 0.9100; neighbours 4 O at 1.94–1.99 Å
Bi ×1 at 0.4173 0.6082 0.1895; neighbours 5 O at 2.07–2.84 Å
Bi ×1 at 0.7082 0.4243 0.6279; neighbours 6 O at 2.07–2.20 Å
O ×1 at 0.3548 0.5159 0.8866; neighbours 1 Mg at 1.94 Å, 2 Bi at 2.13–2.32 Å, 1 Sm at 2.42 Å
O ×1 at 0.9869 0.2003 0.4218; neighbours 1 Bi at 2.07 Å, 2 Sm at 2.42–2.55 Å
O ×1 at 0.4674 0.7356 0.4716; neighbours 2 Bi at 2.20–2.27 Å, 2 Sm at 2.30–2.34 Å
O ×1 at 0.1845 0.9204 0.0780; neighbours 1 Mg at 1.95 Å, 1 Bi at 2.07 Å, 2 Sm at 2.33–2.57 Å
O ×1 at 0.8602 0.2399 0.8948; neighbours 1 Mg at 1.99 Å, 1 Bi at 2.10 Å, 2 Sm at 2.49–2.58 Å
O ×1 at 0.4782 0.1890 0.6176; neighbours 1 Mg at 1.99 Å, 1 Bi at 2.15 Å, 2 Sm at 2.43–3.08 Å
O ×1 at 0.9349 0.6830 0.5365; neighbours 2 Bi at 2.08–2.84 Å, 2 Sm at 2.33–2.35 Å
O ×1 at 0.7489 0.7623 0.0381; neighbours 1 Bi at 2.08 Å, 2 Sm at 2.22–2.45 Å
Volume 187.9 Å³ per formula unit, formation energy -693 kcal/mol

---

### CAsSCl2F9
Space group P2_1/c (No. 14), 56 atoms in the conventional cell
Cell: a = 7.492 Å, b = 9.358 Å, c = 12.025 Å, β = 101.39 °
As ×4 at 0.8044 0.2548 0.4278; neighbours 6 F at 1.72–1.74 Å
C ×4 at 0.3773 0.3306 0.1170; neighbours 3 F at 1.30 Å, 1 S at 1.97 Å
S ×4 at 0.8314 0.6721 0.8061; neighbours 2 Cl at 1.96 Å, 1 C at 1.97 Å
Cl ×4 at 0.7327 0.5607 0.6692; neighbours 1 S at 1.97 Å
Cl ×4 at 0.8166 0.8710 0.7541; neighbours 1 S at 1.96 Å
F ×4 at 0.9799 0.6943 0.5021; neighbours 1 As at 1.74 Å
F ×4 at 0.1071 0.5905 0.1005; neighbours 1 As at 1.73 Å
F ×4 at 0.4282 0.1993 0.1054; neighbours 1 C at 1.30 Å
F ×4 at 0.4934 0.9062 0.3229; neighbours 1 C at 1.30 Å
F ×4 at 0.1457 0.6796 0.6968; neighbours 1 As at 1.73 Å
F ×4 at 0.3169 0.3895 0.0184; neighbours 1 C at 1.30 Å
F ×4 at 0.2821 0.5819 0.5447; neighbours 1 As at 1.72 Å
F ×4 at 0.5931 0.2008 0.3568; neighbours 1 As at 1.72 Å
F ×4 at 0.7614 0.3114 0.0530; neighbours 1 As at 1.72 Å
Volume 206.6 Å³ per formula unit, formation energy -544 kcal/mol

---

### Sr2CuLa3Fe4O15
Space group R-3m (No. 166), 75 atoms in the conventional cell
Cell: a = 5.451 Å, c = 33.294 Å
Sr ×6 at 0.0000 0.0000 0.0993; neighbours 12 O at 2.73–2.75 Å
La ×3 at 0.6667 0.3333 0.8333; neighbours 12 O at 2.72 Å
La ×6 at 0.3333 0.6667 0.9672; neighbours 12 O at 2.65–2.73 Å
Fe ×6 at 0.3333 0.6667 0.0667; neighbours 6 O at 1.90–1.91 Å
Fe ×6 at 0.0000 0.0000 0.8002; neighbours 6 O at 1.92–1.94 Å
Cu ×3 at 0.0000 0.0000 0.0000; neighbours 6 O at 1.96 Å
O ×9 at 0.6667 0.8333 0.8333; neighbours 2 Fe at 1.92 Å, 2 La at 2.73 Å, 2 Sr at 2.74 Å
O ×18 at 0.6551 0.8276 0.0325; neighbours 1 Fe at 1.90 Å, 1 Cu at 1.96 Å, 3 La at 2.65–2.73 Å, 1 Sr at 2.75 Å
O ×18 at 0.9979 0.4989 0.9003; neighbours 2 Fe at 1.91–1.94 Å, 2 La at 2.72 Å, 2 Sr at 2.73 Å
Volume 285.6 Å³ per formula unit, formation energy -1429 kcal/mol

---

### K2TcTl6
Space group Fm-3m (No. 225), 36 atoms in the conventional cell
Cell: a = 9.960 Å
K ×8 at 0.2500 0.2500 0.2500; neighbours 12 Tl at 3.53 Å, 4 Tc at 4.31 Å, 6 K at 4.98 Å
Tl ×24 at 0.2717 0.0000 0.0000; neighbours 1 Tc at 2.71 Å, 4 Tl at 3.22 Å, 4 K at 3.53 Å
Tc ×4 at 0.5000 0.0000 0.5000; neighbours 6 Tl at 2.71 Å, 8 K at 4.31 Å
Volume 247.0 Å³ per formula unit, formation energy 17 kcal/mol

---

### Bi2SeO7
Space group P2_1/c (No. 14), 40 atoms in the conventional cell
Cell: a = 8.233 Å, b = 12.915 Å, c = 5.729 Å, β = 106.50 °
Bi ×4 at 0.0666 0.1245 0.4535; neighbours 7 O at 2.19–2.73 Å
Bi ×4 at 0.6922 0.3722 0.2004; neighbours 8 O at 2.14–2.88 Å
Se ×4 at 0.3590 0.1348 0.0637; neighbours 4 O at 1.63–1.65 Å
O ×4 at 0.1080 0.5431 0.8841; neighbours 3 Bi at 2.14–2.24 Å
O ×4 at 0.1432 0.6501 0.4252; neighbours 1 O at 1.47 Å, 2 Bi at 2.21–2.38 Å
O ×4 at 0.2708 0.4337 0.3194; neighbours 1 Se at 1.64 Å, 1 Bi at 2.41 Å
O ×4 at 0.2178 0.2090 0.1317; neighbours 1 Se at 1.64 Å, 2 Bi at 2.55–2.73 Å
O ×4 at 0.5196 0.2001 0.0276; neighbours 1 Se at 1.63 Å, 2 Bi at 2.67–2.81 Å
O ×4 at 0.4236 0.0536 0.2935; neighbours 1 Se at 1.65 Å, 2 Bi at 2.53–2.88 Å
O ×4 at 0.1349 0.7635 0.4248; neighbours 1 O at 1.47 Å, 3 Bi at 2.26–2.82 Å
Volume 146.0 Å³ per formula unit, formation energy -205 kcal/mol

---

### Sr2CoGe2O7
Space group P-42_1m (No. 113), 24 atoms in the conventional cell
Cell: a = 8.147 Å, c = 5.305 Å
Sr ×4 at 0.1653 0.3347 0.5064; neighbours 8 O at 2.56–2.85 Å
Co ×2 at 0.5000 0.5000 0.0000; neighbours 4 O at 1.95 Å
Ge ×4 at 0.6424 0.8576 0.9497; neighbours 4 O at 1.72–1.78 Å
O ×2 at 0.0000 0.5000 0.1824; neighbours 2 Ge at 1.78 Å, 2 Sr at 2.57 Å
O ×4 at 0.6384 0.8616 0.2732; neighbours 1 Ge at 1.72 Å, 3 Sr at 2.58–2.75 Å
O ×8 at 0.0815 0.8202 0.2093; neighbours 1 Ge at 1.75 Å, 1 Co at 1.95 Å, 2 Sr at 2.56–2.85 Å
Volume 176.1 Å³ per formula unit, formation energy -676 kcal/mol
Same arrangement of atoms: Ba2CuSi2O7, Sr2ZnSi2O7, Sr2CuGe2O7, Sr2MgSi2O7

---

### Pb4VBO8
Space group P2_1/c (No. 14), 56 atoms in the conventional cell
Cell: a = 10.347 Å, b = 7.034 Å, c = 12.872 Å, β = 113.07 °
V ×4 at 0.3976 0.2551 0.0990; neighbours 4 O at 1.70–1.73 Å
B ×4 at 0.9614 0.2694 0.1381; neighbours 3 O at 1.37–1.39 Å
Pb ×4 at 0.6416 0.2293 0.9330; neighbours 6 O at 2.36–2.89 Å
Pb ×4 at 0.0436 0.1923 0.9230; neighbours 6 O at 2.34–3.03 Å
Pb ×4 at 0.7369 0.4863 0.7336; neighbours 6 O at 2.29–3.07 Å
Pb ×4 at 0.7454 0.9865 0.7017; neighbours 6 O at 2.23–3.05 Å
O ×4 at 0.7961 0.2096 0.8349; neighbours 4 Pb at 2.23–2.40 Å
O ×4 at 0.2784 0.4370 0.0837; neighbours 1 V at 1.73 Å, 3 Pb at 2.48–3.03 Å
O ×4 at 0.0235 0.1322 0.0948; neighbours 1 B at 1.39 Å, 3 Pb at 2.34–2.89 Å
O ×4 at 0.8196 0.2539 0.1157; neighbours 1 B at 1.38 Å, 3 Pb at 2.36–2.63 Å
O ×4 at 0.3175 0.0975 0.9914; neighbours 1 V at 1.71 Å, 3 Pb at 2.47–2.84 Å
O ×4 at 0.5513 0.3383 0.0930; neighbours 1 V at 1.72 Å, 3 Pb at 2.30–3.07 Å
O ×4 at 0.0339 0.4177 0.2044; neighbours 1 B at 1.37 Å, 3 Pb at 2.29–3.05 Å
O ×4 at 0.4332 0.1353 0.2218; neighbours 1 V at 1.70 Å, 2 Pb at 2.56–2.89 Å
Volume 215.5 Å³ per formula unit, formation energy -579 kcal/mol